Relaxed crystal structures (computed, ±0.03 eV per atom)

Mo4N2O15
Space group P-1 (No. 2), 42 atoms in the conventional cell
Cell: a = 8.457 Å, b = 8.715 Å, c = 9.686 Å, α = 69.34 °, β = 66.31 °, γ = 83.10 °
Mo ×2 at 0.8845 0.3902 0.3824; neighbours 6 O at 1.79–2.24 Å
Mo ×2 at 0.6673 0.2682 0.1976; neighbours 6 O at 1.66–2.50 Å
Mo ×2 at 0.1052 0.2541 0.8883; neighbours 5 O at 1.68–2.12 Å, 1 N at 1.98 Å
Mo ×2 at 0.2644 0.4938 0.2648; neighbours 6 O at 1.85–2.12 Å, 1 N at 2.20 Å
N ×2 at 0.2273 0.3065 0.1761; neighbours 2 O at 1.20–1.28 Å, 1 Mo at 2.20 Å
N ×2 at 0.9381 0.8718 0.2290; neighbours 1 O at 1.14 Å, 1 Mo at 1.98 Å
O ×2 at 0.0854 0.3380 0.4360; neighbours 2 Mo at 1.93 Å
O ×2 at 0.2773 0.4350 0.7172; neighbours 1 O at 1.49 Å, 2 Mo at 2.03–2.16 Å
O ×2 at 0.6259 0.3866 0.9772; neighbours 1 O at 1.46 Å, 2 Mo at 2.05–2.17 Å
O ×2 at 0.8867 0.2337 0.0597; neighbours 2 Mo at 1.86–1.90 Å
O ×2 at 0.9757 0.4176 0.7496; neighbours 3 Mo at 1.89–2.12 Å
O ×2 at 0.6655 0.2859 0.8757; neighbours 1 O at 1.46 Å, 1 Mo at 1.92 Å
O ×2 at 0.2156 0.0871 0.9460; neighbours 1 Mo at 1.68 Å
O ×2 at 0.4684 0.3920 0.2661; neighbours 2 Mo at 1.85–1.90 Å
O ×2 at 0.3311 0.2136 0.1249; neighbours 1 N at 1.20 Å
O ×2 at 0.0703 0.2912 0.1944; neighbours 1 N at 1.28 Å, 1 Mo at 2.24 Å
O ×2 at 0.7512 0.2520 0.3673; neighbours 2 Mo at 1.82–1.99 Å
O ×2 at 0.5748 0.0826 0.2801; neighbours 1 Mo at 1.66 Å
O ×2 at 0.7905 0.5466 0.1221; neighbours 1 O at 1.49 Å, 2 Mo at 1.99–2.50 Å
O ×2 at 0.0734 0.0667 0.6819; neighbours 1 N at 1.14 Å
O ×2 at 0.7562 0.4111 0.5725; neighbours 2 Mo at 1.79–1.97 Å
Volume 305.7 Å³ per formula unit, formation energy -23.01 eV per formula unit

Mo5N4O17
Space group P-1 (No. 2), 52 atoms in the conventional cell
Cell: a = 7.820 Å, b = 9.232 Å, c = 11.753 Å, α = 103.72 °, β = 96.56 °, γ = 96.63 °
Mo ×2 at 0.7626 0.1833 0.3053; neighbours 5 O at 1.66–2.00 Å
Mo ×2 at 0.0798 0.2386 0.5794; neighbours 6 O at 1.69–2.35 Å
Mo ×2 at 0.7266 0.4209 0.5403; neighbours 5 O at 1.69–2.72 Å
Mo ×2 at 0.0892 0.5162 0.8148; neighbours 5 O at 1.67–2.20 Å
Mo ×2 at 0.5421 0.2524 0.0509; neighbours 4 O at 1.69–1.91 Å
N ×2 at 0.0286 0.8307 0.0509; neighbours 1 N at 1.10 Å
N ×2 at 0.9536 0.0638 0.8792; neighbours 1 N at 1.10 Å
N ×2 at 0.5464 0.3471 0.8212; neighbours 1 O at 1.15 Å
N ×2 at 0.3267 0.1659 0.3613; neighbours 1 O at 1.08 Å
O ×2 at 0.6206 0.2371 0.4364; neighbours 2 Mo at 1.88–2.00 Å
O ×2 at 0.5624 0.2222 0.2018; neighbours 2 Mo at 1.85–1.99 Å
O ×2 at 0.9103 0.3027 0.2234; neighbours 2 Mo at 1.83–1.98 Å
O ×2 at 0.9549 0.2494 0.4365; neighbours 3 Mo at 1.87–2.72 Å
O ×2 at 0.3193 0.0493 0.3150; neighbours 1 N at 1.08 Å
O ×2 at 0.7543 0.9986 0.2574; neighbours 1 Mo at 1.66 Å
O ×2 at 0.9112 0.4145 0.6489; neighbours 3 Mo at 1.83–2.27 Å
O ×2 at 0.2618 0.1637 0.5356; neighbours 1 Mo at 1.73 Å
O ×2 at 0.9547 0.0975 0.6141; neighbours 1 Mo at 1.69 Å
O ×2 at 0.7945 0.5318 0.4492; neighbours 2 Mo at 1.73–2.35 Å
O ×2 at 0.1814 0.3506 0.7411; neighbours 2 Mo at 1.84–1.96 Å
O ×2 at 0.5827 0.5081 0.6185; neighbours 1 Mo at 1.69 Å
O ×2 at 0.2804 0.5808 0.9333; neighbours 2 Mo at 1.86–1.91 Å
O ×2 at 0.9232 0.4786 0.8865; neighbours 1 Mo at 1.67 Å
O ×2 at 0.5818 0.2605 0.7431; neighbours 1 N at 1.15 Å
O ×2 at 0.3368 0.2819 0.0120; neighbours 1 Mo at 1.69 Å
O ×2 at 0.5865 0.1025 0.9492; neighbours 1 Mo at 1.70 Å
Volume 404.9 Å³ per formula unit, formation energy -34.48 eV per formula unit